Crystal structures (calculated, from a machine-learned potential, ±1.5 kcal/mol per atom)

RbHPO3F
Space group P2_1 (No. 4), 56 atoms in the conventional cell
Cell: a = 7.438 Å, b = 8.117 Å, c = 13.926 Å, β = 97.66 °
Rb ×2 at 0.9036 0.6094 0.4061; neighbours 7 O at 2.83–3.25 Å, 2 F at 2.90–3.15 Å
Rb ×2 at 0.6501 0.8827 0.6494; neighbours 2 F at 2.83–3.32 Å, 7 O at 2.90–3.38 Å
Rb ×2 at 0.8389 0.3680 0.8505; neighbours 7 O at 2.83–3.22 Å, 2 F at 2.90–3.15 Å
Rb ×2 at 0.4143 0.6257 0.9053; neighbours 8 O at 2.85–3.75 Å, 2 F at 2.90–3.19 Å
P ×2 at 0.3710 0.8717 0.4025; neighbours 3 O at 1.48–1.58 Å, 1 F at 1.62 Å
P ×2 at 0.1442 0.6478 0.6555; neighbours 3 O at 1.47–1.59 Å, 1 F at 1.57 Å
P ×2 at 0.3492 0.1473 0.8478; neighbours 3 O at 1.47–1.57 Å, 1 F at 1.58 Å
P ×2 at 0.8995 0.8504 0.9011; neighbours 3 O at 1.47–1.57 Å, 1 F at 1.58 Å
H ×2 at 0.7554 0.9403 0.4170; neighbours 1 O at 0.97 Å
H ×2 at 0.5072 0.5629 0.6820; neighbours 1 O at 0.99 Å
H ×2 at 0.9942 0.0562 0.8195; neighbours 1 O at 1.00 Å
H ×2 at 0.2529 0.9365 0.9249; neighbours 1 O at 1.00 Å
O ×2 at 0.8688 0.9995 0.4198; neighbours 1 H at 0.97 Å, 1 P at 1.59 Å, 2 Rb at 2.91–3.18 Å
O ×2 at 0.9896 0.2740 0.3813; neighbours 1 P at 1.47 Å, 3 Rb at 2.83–3.25 Å
O ×2 at 0.3620 0.9600 0.4944; neighbours 1 P at 1.48 Å, 2 Rb at 2.83–2.90 Å
O ×2 at 0.6167 0.4921 0.6855; neighbours 1 H at 0.99 Å, 1 P at 1.58 Å, 3 Rb at 2.83–3.75 Å
O ×2 at 0.7518 0.2346 0.6313; neighbours 1 P at 1.48 Å, 3 Rb at 2.87–3.22 Å
O ×2 at 0.3381 0.6875 0.6887; neighbours 1 P at 1.49 Å, 2 Rb at 2.92–3.04 Å
O ×2 at 0.1544 0.1811 0.8117; neighbours 1 P at 1.49 Å, 2 Rb at 2.90–3.06 Å
O ×2 at 0.7708 0.7163 0.8709; neighbours 1 P at 1.47 Å, 3 Rb at 2.85–3.38 Å
O ×2 at 0.8809 0.9908 0.8226; neighbours 1 H at 1.00 Å, 1 P at 1.57 Å, 2 Rb at 2.90–3.11 Å
O ×2 at 0.3676 0.0003 0.9218; neighbours 1 H at 1.00 Å, 1 P at 1.57 Å, 2 Rb at 2.90–3.07 Å
O ×2 at 0.4743 0.2811 0.8841; neighbours 1 P at 1.47 Å, 3 Rb at 2.85–3.20 Å
O ×2 at 0.0948 0.8145 0.9352; neighbours 1 P at 1.50 Å, 2 Rb at 2.90–2.99 Å
F ×2 at 0.5754 0.7987 0.4140; neighbours 1 P at 1.62 Å, 2 Rb at 2.90–3.32 Å
F ×2 at 0.0739 0.5623 0.7448; neighbours 1 P at 1.57 Å, 2 Rb at 2.90–3.19 Å
F ×2 at 0.4268 0.0677 0.7583; neighbours 1 P at 1.58 Å, 2 Rb at 2.83–3.15 Å
F ×2 at 0.8295 0.9408 0.9895; neighbours 1 P at 1.58 Å, 2 Rb at 2.90–3.15 Å
Volume 104.2 Å³ per formula unit, formation energy -379 kcal/mol

AgTaO3
Space group Pm-3m (No. 221), 5 atoms in the conventional cell
Cell: a = 3.943 Å
Ta ×1 at 0.5000 0.5000 0.5000; neighbours 6 O at 1.97 Å
Ag ×1 at 0.0000 0.0000 0.0000
O ×3 at 0.5000 0.5000 0.0000; neighbours 2 Ta at 1.97 Å
Volume 61.3 Å³ per formula unit, formation energy -257 kcal/mol
Same arrangement of atoms: HgUO3, SnCCl3

MnHC3O4
Space group P-3 (No. 147), 72 atoms in the conventional cell
Cell: a = 8.970 Å, c = 13.816 Å
Mn ×2 at 0.6667 0.3333 0.8881; neighbours 3 C at 1.80 Å, 3 O at 2.05 Å
Mn ×6 at 0.8513 0.2967 0.6995; neighbours 3 C at 1.79 Å, 3 O at 2.04–2.06 Å
H ×6 at 0.6277 0.0525 0.8089; neighbours 1 O at 0.96 Å
H ×2 at 0.6667 0.3333 0.5656; neighbours 1 O at 0.96 Å
C ×6 at 0.8167 0.3118 0.9648; neighbours 1 O at 1.15 Å, 1 Mn at 1.80 Å
C ×6 at 0.0089 0.2734 0.7675; neighbours 1 O at 1.15 Å, 1 Mn at 1.79 Å
C ×6 at 0.8158 0.1129 0.6290; neighbours 1 O at 1.15 Å, 1 Mn at 1.80 Å
C ×6 at 0.0227 0.4318 0.6183; neighbours 1 O at 1.15 Å, 1 Mn at 1.80 Å
O ×6 at 0.6389 0.1580 0.7846; neighbours 1 H at 0.96 Å, 3 Mn at 2.05–2.06 Å
O ×2 at 0.6667 0.3333 0.6352; neighbours 1 H at 0.96 Å, 3 Mn at 2.04 Å
O ×6 at 0.9122 0.3023 0.0163; neighbours 1 C at 1.15 Å
O ×6 at 0.1171 0.2613 0.8051; neighbours 1 C at 1.15 Å
O ×6 at 0.7928 0.9929 0.5871; neighbours 1 C at 1.15 Å
O ×6 at 0.1335 0.5116 0.5657; neighbours 1 C at 1.15 Å
Volume 120.3 Å³ per formula unit, formation energy -197 kcal/mol

CoP3O9
Space group P-1 (No. 2), 52 atoms in the conventional cell
Cell: a = 9.315 Å, b = 9.363 Å, c = 9.374 Å, α = 105.65 °, β = 108.82 °, γ = 109.45 °
Co ×2 at 0.7814 0.7281 0.2540; neighbours 6 O at 1.88–2.19 Å
Co ×2 at 0.7058 0.8034 0.9136; neighbours 6 O at 1.87–2.18 Å
P ×2 at 0.3931 0.6539 0.0069; neighbours 4 O at 1.49–1.58 Å
P ×2 at 0.8175 0.1862 0.0700; neighbours 4 O at 1.44–1.62 Å
P ×2 at 0.9046 0.0658 0.8121; neighbours 4 O at 1.49–1.57 Å
P ×2 at 0.1659 0.9092 0.5074; neighbours 4 O at 1.49–1.60 Å
P ×2 at 0.6418 0.2857 0.4140; neighbours 4 O at 1.44–1.63 Å
P ×2 at 0.4475 0.5944 0.3006; neighbours 4 O at 1.49–1.60 Å
O ×2 at 0.9924 0.7649 0.4244; neighbours 1 P at 1.49 Å, 1 Co at 1.94 Å
O ×2 at 0.4280 0.6915 0.4477; neighbours 2 P at 1.54–1.62 Å
O ×2 at 0.8020 0.9437 0.3509; neighbours 1 P at 1.49 Å, 1 Co at 1.89 Å
O ×2 at 0.3685 0.3572 0.6521; neighbours 1 P at 1.49 Å, 1 Co at 1.95 Å
O ×2 at 0.2418 0.9873 0.9345; neighbours 1 P at 1.51 Å, 1 Co at 1.87 Å
O ×2 at 0.6148 0.3269 0.8239; neighbours 2 P at 1.58–1.60 Å
O ×2 at 0.3143 0.8649 0.5666; neighbours 2 P at 1.55–1.63 Å
O ×2 at 0.5736 0.6940 0.0332; neighbours 1 P at 1.51 Å, 2 Co at 2.12–2.19 Å
O ×2 at 0.5186 0.8062 0.7479; neighbours 1 P at 1.50 Å, 1 Co at 1.94 Å
O ×2 at 0.0922 0.1792 0.8733; neighbours 1 P at 1.52 Å, 2 Co at 2.09–2.18 Å
O ×2 at 0.1717 0.8327 0.1031; neighbours 2 P at 1.56–1.62 Å
O ×2 at 0.7868 0.4330 0.4481; neighbours 1 P at 1.44 Å
O ×2 at 0.0359 0.6701 0.7890; neighbours 1 P at 1.44 Å
O ×2 at 0.3571 0.7963 0.9782; neighbours 2 P at 1.55–1.62 Å
O ×2 at 0.1992 0.9767 0.3758; neighbours 2 P at 1.57–1.60 Å
O ×2 at 0.7425 0.5142 0.1238; neighbours 1 P at 1.49 Å, 1 Co at 1.88 Å
O ×2 at 0.1328 0.0916 0.1655; neighbours 1 P at 1.49 Å, 1 Co at 1.98 Å
O ×2 at 0.3309 0.4107 0.2213; neighbours 1 P at 1.50 Å, 1 Co at 1.91 Å
Volume 165.3 Å³ per formula unit, formation energy -629 kcal/mol

Ba3BiRu2O9
Space group C2/c (No. 15), 60 atoms in the conventional cell
Cell: a = 5.917 Å, b = 10.221 Å, c = 14.651 Å, β = 91.45 °
Ba ×4 at 0.5000 0.4952 0.7500; neighbours 12 O at 2.72–3.30 Å
Ba ×8 at 0.4933 0.1665 0.4039; neighbours 12 O at 2.75–3.38 Å
Bi ×4 at 0.5000 0.5000 0.5000; neighbours 6 O at 2.26–2.28 Å
Ru ×8 at 0.5137 0.1658 0.6648; neighbours 6 O at 1.94–2.03 Å, 1 Ru at 2.51 Å
O ×8 at 0.2684 0.2414 0.7403; neighbours 2 Ru at 2.00–2.03 Å, 4 Ba at 2.75–3.08 Å
O ×8 at 0.5350 0.3252 0.5938; neighbours 1 Ru at 1.94 Å, 1 Bi at 2.26 Å, 4 Ba at 2.79–3.22 Å
O ×8 at 0.7677 0.9091 0.1021; neighbours 1 Ru at 1.94 Å, 1 Bi at 2.26 Å, 4 Ba at 2.72–3.38 Å
O ×8 at 0.3028 0.9090 0.0758; neighbours 1 Ru at 1.94 Å, 1 Bi at 2.28 Å, 4 Ba at 2.89–3.30 Å
O ×4 at 0.5000 0.0097 0.7500; neighbours 2 Ru at 2.03 Å, 4 Ba at 2.89–2.96 Å
Volume 221.4 Å³ per formula unit, formation energy -684 kcal/mol

UOs2Si2
Space group I4/mmm (No. 139), 10 atoms in the conventional cell
Cell: a = 4.128 Å, c = 9.599 Å
U ×2 at 0.0000 0.0000 0.0000; neighbours 10 Si at 3.16–3.60 Å, 8 Os at 3.17 Å, 4 U at 4.13 Å
Si ×4 at 0.5000 0.5000 0.1251; neighbours 4 Os at 2.39 Å, 1 Si at 2.40 Å, 5 U at 3.16–3.60 Å
Os ×4 at 0.5000 0.0000 0.2500; neighbours 4 Si at 2.39 Å, 4 Os at 2.92 Å, 4 U at 3.17 Å
Volume 81.8 Å³ per formula unit, formation energy -67 kcal/mol
Same arrangement of atoms: GdNi2Ge2, CaRu2Ge2, SrPd2P2, HoRh2Si2

Cs2SBrCl6
Space group I4/mmm (No. 139), 20 atoms in the conventional cell
Cell: a = 7.743 Å, c = 9.842 Å
Cs ×4 at 0.0000 0.5000 0.2500; neighbours 12 Cl at 3.71–3.87 Å, 4 Br at 4.59 Å
S ×2 at 0.0000 0.0000 0.0000; neighbours 6 Cl at 2.29–2.44 Å
Br ×2 at 0.5000 0.5000 0.0000; neighbours 2 Cl at 2.48 Å, 8 Cs at 4.59 Å
Cl ×8 at 0.7095 0.2905 0.5000; neighbours 1 S at 2.29 Å, 4 Cs at 3.71 Å
Cl ×4 at 0.0000 0.0000 0.7523; neighbours 1 S at 2.44 Å, 1 Br at 2.48 Å, 4 Cs at 3.87 Å
Volume 295.0 Å³ per formula unit, formation energy -228 kcal/mol

Zr2Rh3Pd3
Space group Pmmm (No. 47), 8 atoms in the conventional cell
Cell: a = 3.943 Å, b = 3.987 Å, c = 7.762 Å
Zr ×2 at 0.0000 0.0000 0.7459; neighbours 6 Rh at 2.74–2.79 Å, 6 Pd at 2.80 Å, 6 Zr at 3.82–3.99 Å
Pd ×2 at 0.5000 0.5000 0.7494; neighbours 6 Rh at 2.76–2.79 Å, 2 Pd at 2.77 Å, 4 Zr at 2.80 Å
Pd ×1 at 0.0000 0.5000 0.0000; neighbours 4 Pd at 2.77 Å, 4 Rh at 2.80 Å, 4 Zr at 2.80 Å
Rh ×1 at 0.0000 0.5000 0.5000; neighbours 4 Zr at 2.76 Å, 4 Pd at 2.76 Å, 4 Rh at 2.80 Å
Rh ×1 at 0.5000 0.0000 0.0000; neighbours 8 Pd at 2.79–2.80 Å, 4 Zr at 2.79 Å
Rh ×1 at 0.5000 0.0000 0.5000; neighbours 4 Zr at 2.74 Å, 4 Pd at 2.78 Å, 4 Rh at 2.80 Å
Volume 122.0 Å³ per formula unit, formation energy -141 kcal/mol